# Relaxed crystal structure (computed, ±0.05 eV/atom)

### Nd2AuAs3
Space group Cm (No. 8), 12 atoms in the conventional cell
Cell: a = 16.706 Å, b = 4.135 Å, c = 4.192 Å, β = 91.16 °
Nd ×2; neighbours 7 As at 2.96–3.82 Å, 2 Au at 3.01–3.19 Å, 6 Nd at 4.14–4.32 Å
Nd ×2; neighbours 7 As at 3.02–3.90 Å, 2 Au at 3.10 Å, 6 Nd at 4.14–4.32 Å
As ×2; neighbours 2 Au at 2.58–2.62 Å, 5 Nd at 3.03–3.82 Å
As ×2; neighbours 2 Au at 2.61 Å, 1 As at 2.62 Å, 5 Nd at 2.96–3.90 Å
As ×2; neighbours 1 As at 2.62 Å, 4 Nd at 2.97–3.02 Å
Au ×2; neighbours 4 As at 2.58–2.62 Å, 4 Nd at 3.01–3.19 Å
Volume 144.8 Å³ per formula unit, formation energy -1.016 eV/atom